Reactions of solids, 0 K (computed)

Al2O3 + Sc2Se3 -> Al2Se3 + Sc2O3   49 ± 7 kcal/mol
2 NaI + MgO -> Na2O + MgI2   96 ± 2 kcal/mol
Y2S3 + Nd2Se3 -> Y2Se3 + Nd2S3   3 ± 7 kcal/mol
3 SrS + 2 LaF3 -> 3 SrF2 + La2S3   −2 ± 7 kcal/mol
2 BeI2 + HfTe2 -> 2 BeTe + HfI4   −1 ± 6 kcal/mol
2 SrO + ZrI4 -> 2 SrI2 + ZrO2   −132 ± 3 kcal/mol
2 BeF2 + HfO2 -> 2 BeO + HfF4   7 ± 3 kcal/mol
2 K2Se + ZrS2 -> 2 K2S + ZrSe2   19 ± 6 kcal/mol
6 MgCl2 + Zr3N4 -> 2 Mg3N2 + 3 ZrCl4   277 ± 20 kcal/mol
YCl3 + LuN -> YN + LuCl3   19 ± 5 kcal/mol

* * *

2 AlBr3 + Lu2Te3 → Al2Te3 + 2 LuBr3   -13 ± 9 kcal/mol
3 SrTe + 2 LuF3 → 3 SrF2 + Lu2Te3   19 ± 10 kcal/mol
Mg3N2 + Ga2O3 → 3 MgO + 2 GaN   -129 ± 8 kcal/mol
Rb2Se + BeCl2 → 2 RbCl + BeSe   -51 ± 4 kcal/mol
2 Sc2O3 + 3 HfF4 → 4 ScF3 + 3 HfO2   -74 ± 10 kcal/mol
3 Li2Te + 2 AlBr3 → 6 LiBr + Al2Te3   -72 ± 12 kcal/mol
2 YN + Gd2Te3 → Y2Te3 + 2 GdN   11 ± 7 kcal/mol
Na2O + CdBr2 → 2 NaBr + CdO   -59 ± 2 kcal/mol

* * *

2 AlCl3 + La2S3 ⟶ Al2S3 + 2 LaCl3
Formation energies (kcal/mol): AlCl3 -170; La2S3 -287; Al2S3 -153; LaCl3 -257.
ΔE = 1×(-153) + 2×(-257) − 2×(-170) − 1×(-287) = -40 ± 7 kcal/mol

K2Se + SrS ⟶ K2S + SrSe
Formation energies (kcal/mol): K2Se -89; SrS -115; K2S -87; SrSe -110.
ΔE = 1×(-87) + 1×(-110) − 1×(-89) − 1×(-115) = 7 ± 3 kcal/mol

3 BeBr2 + Ga2O3 ⟶ 3 BeO + 2 GaBr3
Formation energies (kcal/mol): BeBr2 -84.7; Ga2O3 -262.6; BeO -146.0; GaBr3 -89.2.
ΔE = 3×(-146.0) + 2×(-89.2) − 3×(-84.7) − 1×(-262.6) ≈ -100 ± 5 kcal/mol

3 CdO + 2 GdN ⟶ Cd3N2 + Gd2O3
Formation energies (kcal/mol): CdO -61; GdN -81; Cd3N2 55; Gd2O3 -440.
ΔE = 1×(55) + 1×(-440) − 3×(-61) − 2×(-81) = -40 ± 8 kcal/mol

3 SrBr2 + 2 NdI3 ⟶ 3 SrI2 + 2 NdBr3
Formation energies (kcal/mol): SrBr2 -170; NdI3 -142; SrI2 -136; NdBr3 -201.
ΔE = 3×(-136) + 2×(-201) − 3×(-170) − 2×(-142) = -16 ± 3 kcal/mol

2 K3N + 3 BeF2 ⟶ 6 KF + Be3N2
Formation energies (kcal/mol): K3N 44.4; BeF2 -247.4; KF -135.8; Be3N2 -143.6.
ΔE = 6×(-135.8) + 1×(-143.6) − 2×(44.4) − 3×(-247.4) ≈ -305 ± 13 kcal/mol

* * *

3 ZnBr2 + Nd2S3 -> 3 ZnS + 2 NdBr3
Formation energies (eV): ZnBr2 -3.3207; Nd2S3 -12.1071; ZnS -2.0930; NdBr3 -8.7234.
ΔE = 3×(-2.0930) + 2×(-8.7234) − 3×(-3.3207) − 1×(-12.1071) ≈ -1.66 ± 0.3 eV

3 BaS + Nd2Te3 -> 3 BaTe + Nd2S3
Formation energies (eV): BaS -4.907; Nd2Te3 -8.615; BaTe -4.203; Nd2S3 -12.107.
ΔE = 3×(-4.203) + 1×(-12.107) − 3×(-4.907) − 1×(-8.615) ≈ -1.38 ± 0.3 eV

GaN + LaCl3 -> GaCl3 + LaN
Formation energies (eV): GaN -1.367; LaCl3 -11.148; GaCl3 -5.411; LaN -2.821.
ΔE = 1×(-5.411) + 1×(-2.821) − 1×(-1.367) − 1×(-11.148) ≈ 4.28 ± 0.2 eV

2 KBr + SrO -> K2O + SrBr2
Formation energies (eV): KBr -4.01; SrO -6.15; K2O -3.63; SrBr2 -7.36.
ΔE = 1×(-3.63) + 1×(-7.36) − 2×(-4.01) − 1×(-6.15) = 3.18 ± 0.1 eV

MgCl2 + CaO -> MgO + CaCl2
Formation energies (eV): MgCl2 -6.670; CaO -6.584; MgO -6.257; CaCl2 -8.300.
ΔE = 1×(-6.257) + 1×(-8.300) − 1×(-6.670) − 1×(-6.584) ≈ -1.30 ± 0.08 eV

3 NaF + YN -> Na3N + YF3
Formation energies (eV): NaF -5.973; YN -3.855; Na3N 0.818; YF3 -17.974.
ΔE = 1×(0.818) + 1×(-17.974) − 3×(-5.973) − 1×(-3.855) ≈ 4.62 ± 0.3 eV

6 BeTe + Zr3N4 -> 2 Be3N2 + 3 ZrTe2
Formation energies (eV): BeTe -1.117; Zr3N4 -11.784; Be3N2 -6.229; ZrTe2 -3.079.
ΔE = 2×(-6.229) + 3×(-3.079) − 6×(-1.117) − 1×(-11.784) ≈ -3.21 ± 0.6 eV

3 Li2Te + Sc2S3 -> 3 Li2S + Sc2Te3
Formation energies (eV): Li2Te -3.604; Sc2S3 -11.074; Li2S -4.634; Sc2Te3 -7.156.
ΔE = 3×(-4.634) + 1×(-7.156) − 3×(-3.604) − 1×(-11.074) ≈ 0.83 ± 0.4 eV

Sc2O3 + Y2Te3 -> Sc2Te3 + Y2O3
Formation energies (eV): Sc2O3 -19.93; Y2Te3 -8.41; Sc2Te3 -7.16; Y2O3 -19.94.
ΔE = 1×(-7.16) + 1×(-19.94) − 1×(-19.93) − 1×(-8.41) = 1.24 ± 0.3 eV

2 Cd3N2 + 3 HfCl4 -> 6 CdCl2 + Hf3N4
Formation energies (eV): Cd3N2 2.368; HfCl4 -10.397; CdCl2 -4.087; Hf3N4 -12.344.
ΔE = 6×(-4.087) + 1×(-12.344) − 2×(2.368) − 3×(-10.397) ≈ -10.41 ± 0.9 eV

* * *

2 Ag2Se + HfS2 ⟶ 2 Ag2S + HfSe2   0.97 ± 0.3 eV
K2Se + CaO ⟶ K2O + CaSe   2.17 ± 0.15 eV
2 AgF + BaTe ⟶ Ag2Te + BaF2   -4.49 ± 0.18 eV

* * *

2 AlCl3 + Sc2Te3 ⟶ Al2Te3 + 2 ScCl3   -63 ± 40 kJ/mol
2 GdBr3 + Lu2Te3 ⟶ Gd2Te3 + 2 LuBr3   55 ± 40 kJ/mol
2 ScBr3 + Y2Se3 ⟶ Sc2Se3 + 2 YBr3   -137 ± 40 kJ/mol
3 MgS + 2 LaF3 ⟶ 3 MgF2 + La2S3   -124 ± 30 kJ/mol
Na2Te + MgBr2 ⟶ 2 NaBr + MgTe   -84 ± 17 kJ/mol
K2Te + CdI2 ⟶ 2 KI + CdTe   -211 ± 17 kJ/mol
Mg3N2 + 2 AlF3 ⟶ 3 MgF2 + 2 AlN   -543 ± 40 kJ/mol
2 K2O + HfCl4 ⟶ 4 KCl + HfO2   -1167 ± 18 kJ/mol
3 KF + GaCl3 ⟶ 3 KCl + GaF3   -220 ± 7 kJ/mol
SrTe + BaCl2 ⟶ SrCl2 + BaTe   12 ± 14 kJ/mol